## Relaxed crystal structures (computed, machine-learned potential, ±5 kJ/mol per atom)

### KMg14Si
Space group Amm2 (No. 38), 32 atoms in the conventional cell
Cell: a = 10.287 Å, b = 6.362 Å, c = 11.482 Å
K ×2 at 0.0000 0.5000 0.6832
Mg ×2 at 0.5000 0.5000 0.6653
Mg ×2 at 0.5000 0.0000 0.6706
Mg ×4 at 0.0000 0.7428 0.9350
Mg ×4 at 0.5000 0.7570 0.9172
Mg ×8 at 0.2545 0.2450 0.5793
Mg ×4 at 0.2646 0.5000 0.8373
Mg ×4 at 0.2240 0.0000 0.8223
Si ×2 at 0.0000 0.0000 0.6391
Volume 375.7 Å³ per formula unit, formation energy 167 kJ/mol

---

### RhPtN5Br4Cl
Space group Pnma (No. 62), 48 atoms in the conventional cell
Cell: a = 18.432 Å, b = 9.168 Å, c = 6.664 Å
Pt ×4 at 0.7425 0.2500 0.6416
Rh ×4 at 0.6374 0.2500 0.1710
Br ×4 at 0.5070 0.2500 0.3929
Br ×8 at 0.7649 0.0158 0.1862
Br ×4 at 0.8499 0.2500 0.8433
N ×8 at 0.6808 0.0818 0.0558
N ×8 at 0.5569 0.1011 0.3083
N ×4 at 0.6847 0.2500 0.4189
Cl ×4 at 0.0660 0.2500 0.6198
Volume 281.5 Å³ per formula unit, formation energy 1587 kJ/mol

---

### Zr6Co16Ge7
Space group Fm-3m (No. 225), 116 atoms in the conventional cell
Cell: a = 11.547 Å
Zr ×24 at 0.2942 0.0000 0.5000
Co ×32 at 0.3797 0.3797 0.6203
Co ×32 at 0.3281 0.6719 0.8281
Ge ×24 at 0.2500 0.0000 0.7500
Ge ×4 at 0.5000 0.0000 0.0000
Volume 384.9 Å³ per formula unit, formation energy -1466 kJ/mol
Same arrangement of atoms: Nb6Fe16Si7, Hf6Ni16Ge7, Nb6Co16Ge7, Hf6Os7Al16